Crystal structures (computed, ±0.7 kcal/mol per atom)

### TbPrO4
Space group I4_1/amd (No. 141), 24 atoms in the conventional cell, origin choice 2
Cell: a = 5.286 Å, c = 10.574 Å
Tb ×4 at 0.0000 0.2500 0.3750; neighbours 8 O at 2.28 Å
Pr ×4 at 0.0000 0.7500 0.1250; neighbours 8 O at 2.30 Å
O ×16 at 0.2537 0.0000 0.0000; neighbours 2 Tb at 2.28 Å, 2 Pr at 2.30 Å
Volume 73.9 Å³ per formula unit, formation energy -458 kcal/mol
Same arrangement of atoms: HoPaO4, YUO4, NaHoF4, ErPaO4

### TbPrO4
Space group Pmmn (No. 59), 12 atoms in the conventional cell, origin choice 2
Cell: a = 3.736 Å, b = 5.285 Å, c = 7.484 Å
Tb ×2 at 0.2500 0.2500 0.6216; neighbours 8 O at 2.26–2.29 Å
Pr ×2 at 0.7500 0.7500 0.8716; neighbours 8 O at 2.29–2.32 Å
O ×4 at 0.2500 0.4979 0.8719; neighbours 1 Tb at 2.29 Å, 3 Pr at 2.29–2.32 Å
O ×4 at 0.7500 0.0023 0.6219; neighbours 3 Tb at 2.26–2.28 Å, 1 Pr at 2.30 Å
Volume 73.9 Å³ per formula unit, formation energy -458 kcal/mol

### Pr2TeO2
Space group I4/mmm (No. 139), 10 atoms in the conventional cell
Cell: a = 4.025 Å, c = 12.719 Å
Pr ×4 at 0.5000 0.5000 0.1580; neighbours 4 O at 2.33 Å, 4 Te at 3.48 Å
Te ×2 at 0.5000 0.5000 0.5000; neighbours 8 Pr at 3.48 Å
O ×4 at 0.0000 0.5000 0.2500; neighbours 4 Pr at 2.33 Å
Volume 103.0 Å³ per formula unit, formation energy -376 kcal/mol
Same arrangement of atoms: Tb2TeO2

### PrTiO3
Space group R-3c (No. 167), 30 atoms in the conventional cell
Cell: a = 5.676 Å, c = 12.857 Å
Pr ×6 at 0.0000 0.0000 0.7500; neighbours 12 O at 2.35–3.33 Å
Ti ×6 at 0.6667 0.3333 0.3333; neighbours 6 O at 2.02 Å
O ×18 at 0.2534 0.9200 0.5833; neighbours 2 Ti at 2.02 Å, 4 Pr at 2.35–3.33 Å
Volume 59.8 Å³ per formula unit, formation energy -402 kcal/mol
Same arrangement of atoms: CuSmO3, LaGaO3, LaCrO3, YReN3

### Pr2TiO5
Space group Pnma (No. 62), 32 atoms in the conventional cell
Cell: a = 10.748 Å, b = 3.838 Å, c = 11.350 Å
Pr ×4 at 0.6366 0.2500 0.5594; neighbours 7 O at 2.41–2.46 Å
Pr ×4 at 0.8970 0.7500 0.7186; neighbours 7 O at 2.35–2.51 Å
Ti ×4 at 0.6861 0.2500 0.8759; neighbours 5 O at 1.77–1.99 Å
O ×4 at 0.7251 0.2500 0.0379; neighbours 1 Ti at 1.89 Å, 3 Pr at 2.44 Å
O ×4 at 0.9918 0.2500 0.1030; neighbours 4 Pr at 2.35–2.42 Å
O ×4 at 0.7640 0.2500 0.3791; neighbours 2 Ti at 1.99 Å, 2 Pr at 2.46–2.51 Å
O ×4 at 0.5263 0.2500 0.8376; neighbours 1 Ti at 1.77 Å, 2 Pr at 2.45 Å
O ×4 at 0.7716 0.2500 0.7298; neighbours 1 Ti at 1.90 Å, 3 Pr at 2.35–2.42 Å
Volume 117.1 Å³ per formula unit, formation energy -678 kcal/mol

### ZnPrTi2O6
Space group Pc (No. 7), 20 atoms in the conventional cell
Cell: a = 5.313 Å, b = 5.601 Å, c = 9.324 Å, β = 124.65 °
Pr ×2 at 0.0174 0.8067 0.0018; neighbours 9 O at 2.33–3.00 Å
Ti ×2 at 0.2559 0.2743 0.2496; neighbours 6 O at 1.82–2.15 Å
Ti ×2 at 0.7604 0.2721 0.7518; neighbours 6 O at 1.89–2.17 Å
Zn ×2 at 0.5174 0.1660 0.0001; neighbours 3 O at 1.94–1.99 Å
O ×2 at 0.5691 0.2513 0.4931; neighbours 2 Ti at 1.91–2.02 Å, 2 Pr at 2.36–3.00 Å
O ×2 at 0.3957 0.5428 0.2068; neighbours 2 Ti at 1.82–2.02 Å, 1 Pr at 2.35 Å
O ×2 at 0.9862 0.5556 0.7925; neighbours 2 Ti at 1.89–1.94 Å, 1 Pr at 2.33 Å
O ×2 at 0.1128 0.0529 0.8023; neighbours 1 Zn at 1.98 Å, 2 Ti at 2.06–2.15 Å, 2 Pr at 2.59–2.67 Å
O ×2 at 0.5020 0.0542 0.1979; neighbours 1 Zn at 1.99 Å, 2 Ti at 2.04–2.17 Å, 2 Pr at 2.56–2.70 Å
O ×2 at 0.8829 0.7805 0.5040; neighbours 1 Zn at 1.94 Å, 2 Ti at 2.03–2.07 Å, 1 Pr at 2.42 Å
Volume 114.1 Å³ per formula unit, formation energy -705 kcal/mol

### TlPrW2O8
Space group C2/c (No. 15), 48 atoms in the conventional cell
Cell: a = 10.778 Å, b = 10.666 Å, c = 7.576 Å, β = 130.47 °
Pr ×4 at 0.0000 0.7726 0.2500; neighbours 8 O at 2.36–2.70 Å
Tl ×4 at 0.0000 0.2084 0.2500; neighbours 8 O at 2.82–3.01 Å
W ×8 at 0.8068 0.5016 0.2671; neighbours 6 O at 1.78–2.29 Å
O ×8 at 0.8134 0.4299 0.0601; neighbours 2 W at 1.79–2.29 Å, 2 Tl at 2.82–2.97 Å
O ×8 at 0.2663 0.6573 0.3639; neighbours 1 W at 1.83 Å, 2 Pr at 2.43–2.70 Å
O ×8 at 0.0255 0.6057 0.4763; neighbours 2 W at 1.95–2.11 Å, 1 Pr at 2.36 Å, 1 Tl at 3.01 Å
O ×8 at 0.6305 0.4249 0.1880; neighbours 1 W at 1.78 Å, 1 Pr at 2.39 Å, 1 Tl at 2.99 Å
Volume 165.6 Å³ per formula unit, formation energy -693 kcal/mol

### TlPrW2O8
Space group P-1 (No. 2), 24 atoms in the conventional cell
Cell: a = 7.393 Å, b = 7.736 Å, c = 7.926 Å, α = 61.57 °, β = 68.50 °, γ = 65.09 °
Pr ×2 at 0.7204 0.3509 0.8119; neighbours 7 O at 2.35–2.56 Å
Tl ×2 at 0.7785 0.1980 0.3411; neighbours 8 O at 2.60–3.06 Å
W ×2 at 0.7960 0.7230 0.2316; neighbours 6 O at 1.79–2.24 Å
W ×2 at 0.3757 0.1379 0.1515; neighbours 6 O at 1.72–2.39 Å
O ×2 at 0.6289 0.6613 0.1274; neighbours 2 W at 2.01 Å, 1 Pr at 2.48 Å, 1 Tl at 3.03 Å
O ×2 at 0.4955 0.1024 0.6720; neighbours 2 W at 1.82–2.09 Å, 1 Tl at 2.69 Å
O ×2 at 0.4978 0.3091 0.1421; neighbours 1 W at 1.85 Å, 2 Pr at 2.48–2.56 Å, 1 Tl at 2.67 Å
O ×2 at 0.1438 0.1960 0.3047; neighbours 1 W at 1.72 Å, 2 Tl at 2.60–3.01 Å
O ×2 at 0.9671 0.3881 0.9059; neighbours 1 W at 1.79 Å, 1 Pr at 2.37 Å, 1 Tl at 3.06 Å
O ×2 at 0.9160 0.8616 0.2648; neighbours 1 W at 1.80 Å, 1 Pr at 2.52 Å, 1 Tl at 2.64 Å
O ×2 at 0.6965 0.9989 0.9688; neighbours 3 W at 2.03–2.39 Å, 1 Pr at 2.45 Å
O ×2 at 0.2306 0.4809 0.5318; neighbours 1 W at 1.79 Å, 1 Pr at 2.35 Å, 1 Tl at 3.06 Å
Volume 176.8 Å³ per formula unit, formation energy -663 kcal/mol